## Relaxed crystal structures (computed, ±1.2 kcal/mol per atom)

### ZrRh3B
Space group Cm (No. 8), 10 atoms in the conventional cell
Cell: a = 9.130 Å, b = 3.924 Å, c = 4.069 Å, β = 109.26 °
Zr ×2 at 0.2324 0.0000 0.2658; neighbours 12 Rh at 2.75–3.24 Å, 3 B at 2.75–2.88 Å, 4 Zr at 3.92–4.07 Å
B ×2 at 0.5515 0.0000 0.4788; neighbours 5 Rh at 1.96–2.24 Å, 3 Zr at 2.75–2.88 Å
Rh ×2 at 0.4790 0.5000 0.4899; neighbours 2 B at 2.08 Å, 8 Rh at 2.71–3.17 Å, 4 Zr at 2.75–3.24 Å
Rh ×2 at 0.2618 0.5000 0.8174; neighbours 1 B at 1.96 Å, 7 Rh at 2.69–3.17 Å, 4 Zr at 2.75–2.93 Å
Rh ×2 at 0.4751 0.0000 0.9481; neighbours 2 B at 2.04–2.24 Å, 7 Rh at 2.69–2.94 Å, 4 Zr at 2.91–3.01 Å
Volume 68.8 Å³ per formula unit, formation energy -72 kcal/mol

### CH6Cl6N3Sb
Space group P-1 (No. 2), 34 atoms in the conventional cell
Cell: a = 6.998 Å, b = 7.020 Å, c = 12.674 Å, α = 76.18 °, β = 77.04 °, γ = 69.59 °
Sb ×1 at 0.0000 0.0000 0.0000; neighbours 6 Cl at 2.35–2.39 Å
Sb ×1 at 0.5000 0.5000 0.5000; neighbours 6 Cl at 2.36–2.39 Å
H ×2 at 0.8794 0.5748 0.8609; neighbours 1 N at 1.01 Å
H ×2 at 0.5757 0.8526 0.8618; neighbours 1 N at 1.01 Å
H ×2 at 0.9448 0.7354 0.5730; neighbours 1 N at 1.01 Å
H ×2 at 0.7225 0.9426 0.5738; neighbours 1 N at 1.01 Å
H ×2 at 0.0285 0.5163 0.7375; neighbours 1 N at 1.01 Å
H ×2 at 0.5190 0.0201 0.7406; neighbours 1 N at 1.01 Å
C ×2 at 0.7782 0.7736 0.7249; neighbours 3 N at 1.32 Å
N ×2 at 0.8212 0.8241 0.6162; neighbours 2 H at 1.01 Å, 1 C at 1.33 Å
N ×2 at 0.6123 0.8910 0.7798; neighbours 2 H at 1.01 Å, 1 C at 1.32 Å
N ×2 at 0.9012 0.6060 0.7781; neighbours 2 H at 1.01 Å, 1 C at 1.32 Å
Cl ×2 at 0.2006 0.2294 0.9651; neighbours 1 Sb at 2.39 Å
Cl ×2 at 0.7667 0.3446 0.6079; neighbours 1 Sb at 2.36 Å
Cl ×2 at 0.3462 0.7624 0.6075; neighbours 1 Sb at 2.36 Å
Cl ×2 at 0.3010 0.2961 0.6198; neighbours 1 Sb at 2.39 Å
Cl ×2 at 0.6953 0.2863 0.9899; neighbours 1 Sb at 2.37 Å
Cl ×2 at 0.0408 0.0134 0.8094; neighbours 1 Sb at 2.35 Å
Volume 279.9 Å³ per formula unit, formation energy -230 kcal/mol

### Ho3Cu4Si4
Space group Immm (No. 71), 22 atoms in the conventional cell
Cell: a = 4.104 Å, b = 6.495 Å, c = 13.555 Å
Ho ×4 at 0.5000 0.0000 0.3700; neighbours 6 Cu at 2.92–3.00 Å, 8 Si at 2.93–3.45 Å, 5 Ho at 3.52–4.10 Å
Ho ×2 at 0.5000 0.5000 0.5000; neighbours 6 Si at 2.90–2.93 Å, 8 Cu at 3.31 Å, 6 Ho at 3.69–4.10 Å
Cu ×8 at 0.0000 0.6906 0.3317; neighbours 4 Si at 2.42–2.55 Å, 3 Cu at 2.48–3.12 Å, 5 Ho at 2.92–3.31 Å
Si ×4 at 0.5000 0.3155 0.0000; neighbours 1 Si at 2.40 Å, 2 Cu at 2.42 Å, 6 Ho at 2.90–2.96 Å
Si ×4 at 0.5000 0.5000 0.2841; neighbours 6 Cu at 2.48–2.55 Å, 5 Ho at 2.93–3.45 Å
Volume 180.6 Å³ per formula unit, formation energy -171 kcal/mol

### GeP
Space group I4mm (No. 107), 4 atoms in the conventional cell
Cell: a = 3.522 Å, c = 5.650 Å
Ge ×2 at 0.0000 0.0000 0.9969; neighbours 5 P at 2.38–2.53 Å
P ×2 at 0.0000 0.0000 0.5761; neighbours 5 Ge at 2.38–2.53 Å
Volume 35.1 Å³ per formula unit, formation energy 3 kcal/mol

### BaTbFe2O5
Space group P4/mmm (No. 123), 9 atoms in the conventional cell
Cell: a = 3.922 Å, c = 7.437 Å
Ba ×1 at 0.0000 0.0000 0.0000; neighbours 12 O at 2.77–3.02 Å
Tb ×1 at 0.0000 0.0000 0.5000; neighbours 8 O at 2.42 Å
Fe ×2 at 0.5000 0.5000 0.2654; neighbours 5 O at 1.97 Å
O ×4 at 0.5000 0.0000 0.3095; neighbours 2 Fe at 1.99 Å, 2 Tb at 2.42 Å, 2 Ba at 3.02 Å
O ×1 at 0.5000 0.5000 0.0000; neighbours 2 Fe at 1.97 Å, 4 Ba at 2.77 Å
Volume 114.4 Å³ per formula unit, formation energy -540 kcal/mol

### LiCrPO4
Space group P31c (No. 159), 42 atoms in the conventional cell
Cell: a = 7.450 Å, c = 9.376 Å
Li ×6 at 0.2034 0.9563 0.2601; neighbours 4 O at 1.89–2.12 Å
Cr ×6 at 0.0558 0.5796 0.4804; neighbours 5 O at 2.06–2.21 Å
P ×2 at 0.3333 0.6667 0.7792; neighbours 4 O at 1.52–1.56 Å
P ×2 at 0.3333 0.6667 0.1815; neighbours 4 O at 1.52–1.59 Å
P ×2 at 0.0000 0.0000 0.5076; neighbours 4 O at 1.53 Å
O ×6 at 0.1085 0.8840 0.4523; neighbours 1 P at 1.54 Å, 1 Li at 1.91 Å, 1 Cr at 2.12 Å
O ×6 at 0.1582 0.7020 0.1331; neighbours 1 P at 1.52 Å, 1 Cr at 2.06 Å, 1 Li at 2.12 Å
O ×6 at 0.1247 0.4898 0.8291; neighbours 1 P at 1.52 Å, 1 Li at 1.97 Å, 1 Cr at 2.06 Å
O ×2 at 0.3333 0.6667 0.6128; neighbours 1 P at 1.56 Å, 3 Cr at 2.21 Å
O ×2 at 0.3333 0.6667 0.3515; neighbours 1 P at 1.59 Å, 3 Cr at 2.19 Å
O ×2 at 0.0000 0.0000 0.6713; neighbours 1 P at 1.53 Å, 3 Li at 1.89 Å
Volume 75.1 Å³ per formula unit, formation energy -390 kcal/mol